Relaxed crystal structures (calculated, machine-learned potential, ±4 kJ/mol per atom)

Pb7O16
Space group C2 (No. 5), 46 atoms in the conventional cell
Cell: a = 9.599 Å, b = 12.180 Å, c = 7.247 Å, β = 131.35 °
Pb ×2 at 0.0000 0.7106 0.0000; neighbours 6 O at 2.12–2.24 Å
Pb ×4 at 0.2576 0.9631 0.0040; neighbours 6 O at 2.06–2.31 Å
Pb ×2 at 0.5000 0.7938 0.5000; neighbours 6 O at 2.14–2.21 Å
Pb ×4 at 0.2576 0.5411 0.5253; neighbours 6 O at 2.05–2.27 Å
Pb ×2 at 0.0000 0.7915 0.5000; neighbours 6 O at 2.11–2.21 Å
O ×4 at 0.7773 0.8235 0.8355; neighbours 3 Pb at 2.12–2.21 Å
O ×4 at 0.0660 0.6841 0.3393; neighbours 3 Pb at 2.11–2.23 Å
O ×4 at 0.4912 0.6653 0.7008; neighbours 2 Pb at 2.18–2.27 Å
O ×4 at 0.5468 0.9166 0.3211; neighbours 3 Pb at 2.15–2.21 Å
O ×4 at 0.2946 0.8218 0.8269; neighbours 2 Pb at 2.21–2.31 Å
O ×4 at 0.7858 0.5770 0.8082; neighbours 3 Pb at 2.13–2.24 Å
O ×4 at 0.9755 0.9259 0.6821; neighbours 3 Pb at 2.12–2.21 Å
O ×4 at 0.2626 0.5782 0.8063; neighbours 2 Pb at 2.05 Å
Volume 318.0 Å³ per formula unit, formation energy -1158 kJ/mol

Pb2O3
Space group P2_1/c (No. 14), 20 atoms in the conventional cell
Cell: a = 7.530 Å, b = 5.603 Å, c = 7.803 Å, β = 113.09 °
Pb ×4 at 0.0875 0.7542 0.1171; neighbours 6 O at 2.10–2.21 Å
Pb ×4 at 0.6117 0.7400 0.1482; neighbours 6 O at 2.26–3.01 Å
O ×4 at 0.3682 0.6268 0.2640; neighbours 4 Pb at 2.10–2.93 Å
O ×4 at 0.8090 0.9108 0.9494; neighbours 4 Pb at 2.17–2.71 Å
O ×4 at 0.9365 0.4309 0.1412; neighbours 4 Pb at 2.19–3.01 Å
Volume 75.7 Å³ per formula unit, formation energy -501 kJ/mol

Pb2O3
Space group P4/nmm (No. 129), 10 atoms in the conventional cell, origin choice 2
Cell: a = 4.737 Å, c = 6.707 Å
Pb ×2 at 0.2500 0.7500 0.0000; neighbours 6 O at 1.99–2.38 Å
Pb ×2 at 0.7500 0.7500 0.5854; neighbours 9 O at 2.50–3.06 Å
O ×4 at 0.2500 0.7500 0.7030; neighbours 5 Pb at 1.99–3.06 Å
O ×2 at 0.7500 0.7500 0.9655; neighbours 5 Pb at 2.38–2.55 Å
Volume 75.2 Å³ per formula unit, formation energy -437 kJ/mol

Pb3O4
Space group P4_2/mbc (No. 135), 28 atoms in the conventional cell
Cell: a = 8.793 Å, c = 6.533 Å
Pb ×8 at 0.1616 0.8563 0.5000; neighbours 4 O at 2.21–2.76 Å
Pb ×4 at 0.0000 0.5000 0.7500; neighbours 6 O at 2.13–2.19 Å
O ×8 at 0.8650 0.4050 0.5000; neighbours 4 Pb at 2.19–2.76 Å
O ×8 at 0.1715 0.3285 0.7500; neighbours 3 Pb at 2.13–2.21 Å
Volume 126.3 Å³ per formula unit, formation energy -731 kJ/mol

Pb3O5
Space group P1 (No. 1), 64 atoms in the conventional cell
Cell: a = 7.872 Å, b = 10.778 Å, c = 12.022 Å, α = 89.66 °, β = 71.28 °, γ = 89.95 °
Pb: neighbours 6 to 7 O at 1.99–2.94 Å
O: neighbours 3 to 4 Pb at 1.99–2.94 Å
Volume 120.7 Å³ per formula unit, formation energy -743 kJ/mol

PbPuO3
Space group R3m (No. 160), 15 atoms in the conventional cell
Cell: a = 6.190 Å, c = 7.675 Å
Pu ×3 at 0.6667 0.3333 0.8405; neighbours 6 O at 2.18–2.26 Å
Pb ×3 at 0.6667 0.3333 0.4184; neighbours 3 O at 2.33 Å
O ×9 at 0.4850 0.5150 0.9692; neighbours 2 Pu at 2.18–2.26 Å, 1 Pb at 2.33 Å
Volume 84.9 Å³ per formula unit, formation energy -1181 kJ/mol
Same arrangement of atoms: NiSbO3, CoSbO3, ScBiO3, AlSbO3

Rb2PbO2
Space group P-1 (No. 2), 20 atoms in the conventional cell
Cell: a = 7.491 Å, b = 7.683 Å, c = 10.297 Å, α = 85.12 °, β = 70.38 °, γ = 60.94 °
Rb ×2 at 0.9320 0.0584 0.8161; neighbours 4 O at 2.79–2.97 Å
Rb ×2 at 0.7561 0.7403 0.5077; neighbours 3 O at 2.78–2.80 Å
Rb ×2 at 0.3908 0.5707 0.8646; neighbours 5 O at 2.78–2.96 Å
Rb ×2 at 0.9336 0.5500 0.8263; neighbours 5 O at 2.82–2.90 Å
Pb ×2 at 0.4037 0.0556 0.8706; neighbours 3 O at 2.09–2.25 Å
Pb ×2 at 0.3051 0.7100 0.4712; neighbours 3 O at 2.11–2.22 Å
O ×2 at 0.0694 0.2126 0.9780; neighbours 1 Pb at 2.09 Å, 5 Rb at 2.81–2.90 Å
O ×2 at 0.5046 0.1925 0.9915; neighbours 2 Pb at 2.20–2.25 Å, 4 Rb at 2.79–2.96 Å
O ×2 at 0.1962 0.5973 0.3529; neighbours 1 Pb at 2.11 Å, 5 Rb at 2.78–2.97 Å
O ×2 at 0.6607 0.5109 0.3741; neighbours 2 Pb at 2.21–2.22 Å, 3 Rb at 2.78–2.88 Å
Volume 121.4 Å³ per formula unit, formation energy -663 kJ/mol

Rb2PbO3
Space group Pnma (No. 62), 24 atoms in the conventional cell
Cell: a = 5.994 Å, b = 10.793 Å, c = 7.320 Å
Rb ×8 at 0.7658 0.9131 0.3943; neighbours 6 O at 2.78–3.10 Å
Pb ×4 at 0.2649 0.2500 0.1563; neighbours 5 O at 2.02–2.18 Å
O ×8 at 0.0059 0.3801 0.2288; neighbours 2 Pb at 2.16–2.18 Å, 4 Rb at 2.87–3.10 Å
O ×4 at 0.1634 0.7500 0.3873; neighbours 1 Pb at 2.02 Å, 4 Rb at 2.78–2.96 Å
Volume 118.4 Å³ per formula unit, formation energy -805 kJ/mol

---

Relaxed crystal structures (±0.03 eV/atom)

### Rb2PbO3
Space group Cmc2_1 (No. 36), 24 atoms in the conventional cell
Cell: a = 10.810 Å, b = 7.347 Å, c = 5.980 Å
Rb ×8 at 0.3378 0.8550 0.7350
Pb ×4 at 0.5000 0.5939 0.2596
O ×4 at 0.5000 0.8621 0.3307
O ×8 at 0.8702 0.0208 0.9998
Volume 118.7 Å³ per formula unit, formation energy -1.389 eV/atom

### Rb4PbO4
Space group P2_1/c (No. 14), 36 atoms in the conventional cell
Cell: a = 6.827 Å, b = 19.166 Å, c = 6.787 Å, β = 113.08 °
Rb ×4 at 0.7981 0.1914 0.8185
Rb ×4 at 0.7802 0.9868 0.7503
Rb ×4 at 0.7188 0.7837 0.6946
Rb ×4 at 0.6484 0.5835 0.7265
Pb ×4 at 0.7409 0.3761 0.8077
O ×4 at 0.9869 0.6744 0.9847
O ×4 at 0.7946 0.4547 0.6270
O ×4 at 0.5658 0.0953 0.4848
O ×4 at 0.5482 0.3066 0.5795
Volume 204.2 Å³ per formula unit, formation energy -1.415 eV/atom

### Rb3PbO3
Space group P2_1 (No. 4), 28 atoms in the conventional cell
Cell: a = 7.677 Å, b = 6.975 Å, c = 12.199 Å, β = 96.51 °
Rb ×2 at 0.6663 0.8601 0.3151
Rb ×2 at 0.0502 0.1663 0.3845
Rb ×2 at 0.5532 0.3229 0.4555
Rb ×2 at 0.6366 0.6858 0.8177
Rb ×2 at 0.0328 0.3340 0.9326
Rb ×2 at 0.5978 0.1655 0.9059
Pb ×2 at 0.1051 0.6690 0.3449
Pb ×2 at 0.1963 0.8865 0.8401
O ×2 at 0.3022 0.8735 0.3149
O ×2 at 0.6381 0.4758 0.2689
O ×2 at 0.2321 0.4958 0.4725
O ×2 at 0.2396 0.5970 0.8581
O ×2 at 0.9233 0.9479 0.8060
O ×2 at 0.2702 0.0201 0.9887
Volume 162.2 Å³ per formula unit, formation energy -1.337 eV/atom

### Pb8Re8O27
Space group P1 (No. 1), 172 atoms in the conventional cell
Cell: a = 7.352 Å, b = 7.359 Å, c = 48.424 Å, α = 85.82 °, β = 85.74 °, γ = 60.19 °
Re: neighbours 6 O at 1.88–2.05 Å
Pb: neighbours 7 to 8 O at 2.03–3.04 Å
O: neighbours 0 to 2 Re at 1.88–2.05 Å, 2 to 4 Pb at 2.03–3.04 Å
Volume 566.3 Å³ per formula unit, formation energy -1.392 eV/atom